# Crystal structure (calculated, ±3 kJ/mol per atom)

### PtN2O4
Space group P2_1 (No. 4), 28 atoms in the conventional cell
Cell: a = 3.764 Å, b = 23.129 Å, c = 5.313 Å, β = 90.02 °
Pt ×2; neighbours 2 N at 1.82 Å
Pt ×2; neighbours 2 N at 1.82 Å
N ×2; neighbours 1 O at 1.16 Å, 1 Pt at 1.82 Å
N ×2; neighbours 1 O at 1.16 Å, 1 Pt at 1.82 Å
N ×2; neighbours 1 O at 1.16 Å, 1 Pt at 1.82 Å
N ×2; neighbours 1 O at 1.16 Å, 1 Pt at 1.82 Å
O ×2; neighbours 1 N at 1.16 Å
O ×2; neighbours 1 N at 1.16 Å
O ×2; neighbours 1 N at 1.16 Å
O ×2; neighbours 1 N at 1.16 Å
O ×2; neighbours 1 O at 1.21 Å
O ×2; neighbours 1 O at 1.21 Å
O ×2; neighbours 1 O at 1.21 Å
O ×2; neighbours 1 O at 1.21 Å
Volume 115.6 Å³ per formula unit, formation energy 167 kJ/mol